# Isostructural GdX, X = Al, In and Tl, Pm-3m (No. 221) (computed, machine-learned potential, ±0.05 eV/atom)

compound,a (Å),volume per formula unit (Å³),X–Gd distance (Å),formation energy (eV/atom)
GdAl,3.609,47.0,3.13,-0.432
GdIn,3.755,52.9,3.25,-0.585
GdTl,3.779,54.0,3.27,-0.527